# Polymorphs of Mg14ZrSi (computed, from a machine-learned potential, ±7 meV/atom)

a) Amm2, 344.7 Å³ per formula unit, relative energy 0 meV/atom; a = 10.241 Å, b = 6.088 Å, c = 11.056 Å
   Mg: 8 to 12 Mg at 2.99–3.23 Å, 0 to 1 Si at 3.02–3.09 Å, 0 to 2 Zr at 3.11–3.18 Å
   Zr: 2 Si at 3.05 Å, 10 Mg at 3.11–3.18 Å
   Si: 8 Mg at 3.02–3.09 Å, 2 Zr at 3.05 Å

b) P-6m2, 346.9 Å³ per formula unit, relative energy 13 meV/atom; a = 6.309 Å, c = 10.064 Å
   Mg: 10 to 12 Mg at 3.02–3.29 Å, 0 to 2 Zr at 3.12–3.15 Å, 0 to 1 Si at 3.01 Å
   Zr: 12 Mg at 3.12–3.15 Å
   Si: 6 Mg at 3.01 Å